Reactions of PdCl2 with chlorides of the alkali metals (calculated, ±0.05 eV)

| element | reaction | energy per formula unit of product (eV) | change in volume (%) |
| --- | --- | --- | --- |
| Na | 2 NaCl + PdCl2 -> Na2PdCl4 | 0.02 | 10.1 |
| K | 2 KCl + PdCl2 -> K2PdCl4 | -0.35 | 5.8 |
| Rb | 2 RbCl + PdCl2 -> Rb2PdCl4 | -0.47 | 7.0 |
| Cs | 2 CsCl + PdCl2 -> Cs2PdCl4 | -0.49 | 25.0 |

* * *

Reactions of RbCl with chlorides of the alkaline earth metals (±4 kJ/mol)

| element | reaction | reaction energy per formula unit formed (kJ/mol) | change in volume (%) |
| --- | --- | --- | --- |
| Mg | MgCl2 + RbCl = RbMgCl3 | -25 | -8.4 |
| Ca | CaCl2 + RbCl = RbCaCl3 | -19 | -2.0 |
| Sr | SrCl2 + RbCl = RbSrCl3 | 2 | 6.2 |

* * *

Reactions of HgCl2 with chlorides of the alkali metals (±12 kJ/mol)

K: reaction KCl + 5 HgCl2 -> KHg5Cl11; energy per formula unit of product -11 kJ/mol. Rb: reaction RbCl + 5 HgCl2 -> RbHg5Cl11; energy per formula unit of product -28 kJ/mol. Cs: reaction CsCl + 5 HgCl2 -> CsHg5Cl11; energy per formula unit of product -37 kJ/mol.

* * *

Reactions of AuCl3 with chlorides of the alkali metals (±4 kJ/mol)

- Na: reaction NaCl + AuCl3 ⟶ NaAuCl4, energy per formula unit of product -26 kJ/mol, change in volume 4.4 %
- K: reaction KCl + AuCl3 ⟶ KAuCl4, energy per formula unit of product -56 kJ/mol, change in volume -0.7 %
- Rb: reaction RbCl + AuCl3 ⟶ RbAuCl4, energy per formula unit of product -69 kJ/mol, change in volume -2.3 %
- Cs: reaction CsCl + AuCl3 ⟶ CsAuCl4, energy per formula unit of product -77 kJ/mol, change in volume 7.5 %

* * *

Reactions of CsCl with chlorides of the lanthanides (±0.07 eV)

| element | reaction | reaction energy per formula unit formed (eV) | change in volume (%) |
| --- | --- | --- | --- |
| Pr | 2 PrCl3 + CsCl ⟶ CsPr2Cl7 | -0.21 | 10.2 |
| Gd | 2 GdCl3 + CsCl ⟶ CsGd2Cl7 | -0.49 | 12.9 |
| Tb | 2 TbCl3 + CsCl ⟶ CsTb2Cl7 | -0.60 | 12.9 |
| Dy | 2 DyCl3 + CsCl ⟶ CsDy2Cl7 | -0.71 | 11.7 |
| Ho | 2 HoCl3 + CsCl ⟶ CsHo2Cl7 | -1.66 | -11.6 |
| Er | 2 ErCl3 + CsCl ⟶ CsEr2Cl7 | -1.64 | -11.9 |
| Tm | 2 TmCl3 + CsCl ⟶ CsTm2Cl7 | -0.75 | 0.5 |
| Lu | 2 LuCl3 + CsCl ⟶ CsLu2Cl7 | -1.51 | -12.5 |

* * *

Reactions of FeCl2 with chlorides of the alkali metals (±0.8 kcal/mol)

element  reaction                 energy per formula unit of product (kcal/mol)
K        KCl + FeCl2 -> KFeCl3    -5
Rb       RbCl + FeCl2 -> RbFeCl3  -7
Cs       CsCl + FeCl2 -> CsFeCl3  -11